## Relaxed crystal structures (calculated, ±0.05 eV/atom)

Mg6BSbO8
Space group P1 (No. 1), 16 atoms in the conventional cell
Cell: a = 4.121 Å, b = 4.123 Å, c = 10.579 Å, α = 99.14 °, β = 91.99 °, γ = 90.79 °
Mg ×1 at 0.0005 0.4324 0.4914
Mg ×1 at 0.4996 0.9289 0.4806
Mg ×1 at 0.9798 0.8419 0.2728
Mg ×1 at 0.0197 0.0105 0.6835
Mg ×1 at 0.4816 0.3441 0.2733
Mg ×1 at 0.5180 0.5160 0.6907
B ×1 at 0.0251 0.2108 0.0984
Sb ×1 at 0.6809 0.4948 0.9794
O ×1 at 0.9705 0.3382 0.2436
O ×1 at 0.0190 0.5122 0.6867
O ×1 at 0.4805 0.8517 0.2896
O ×1 at 0.5196 0.0127 0.6860
O ×1 at 0.9450 0.8664 0.0819
O ×1 at 0.9994 0.9279 0.4801
O ×1 at 0.3613 0.2830 0.0821
O ×1 at 0.4994 0.4286 0.4799
Volume 177.3 Å³ per formula unit, formation energy -2.595 eV/atom

---

Ba2Cu2NdDyTi2O11
Space group P4/mmm (No. 123), 19 atoms in the conventional cell
Cell: a = 3.875 Å, c = 15.568 Å
Ba ×2 at 0.5000 0.5000 0.2694
Nd ×1 at 0.5000 0.5000 0.0000
Dy ×1 at 0.5000 0.5000 0.5000
Ti ×2 at 0.0000 0.0000 0.1279
Cu ×2 at 0.0000 0.0000 0.3976
O ×2 at 0.0000 0.0000 0.2457
O ×4 at 0.0000 0.5000 0.1143
O ×1 at 0.0000 0.0000 0.0000
O ×4 at 0.0000 0.5000 0.4089
Volume 233.8 Å³ per formula unit, formation energy -2.993 eV/atom

---

MgCu2Zr4S8
Space group F-43m (No. 216), 60 atoms in the conventional cell
Cell: a = 10.748 Å
Mg ×4 at 0.2500 0.7500 0.2500
Zr ×16 at 0.6049 0.3951 0.3951
Cu ×4 at 0.5000 0.0000 0.5000
Cu ×4 at 0.2500 0.2500 0.2500
S ×16 at 0.3715 0.8715 0.3715
S ×16 at 0.8730 0.6270 0.1270
Volume 310.4 Å³ per formula unit, formation energy -1.151 eV/atom

---

Ca24Mg8B16C8O73
Space group P1 (No. 1), 129 atoms in the conventional cell
Cell: a = 10.383 Å, b = 10.387 Å, c = 14.690 Å, α = 90.03 °, β = 90.01 °, γ = 90.01 °
Ca: neighbours 8 O at 2.33–2.58 Å
Mg: neighbours 6 O at 2.04–2.09 Å
B: neighbours 3 O at 1.38 Å
C: neighbours 3 O at 1.28 Å
O: neighbours 0 to 1 C at 1.28 Å, 0 to 3 Ca at 2.33–2.58 Å, 0 to 1 B at 1.38 Å, 0 to 1 Mg at 2.04–2.09 Å
Volume 1584.2 Å³ per formula unit, formation energy -2.927 eV/atom

---

HfPd
Space group Pm-3m (No. 221), 2 atoms in the conventional cell
Cell: a = 3.287 Å
Hf ×1 at 0.0000 0.0000 0.0000
Pd ×1 at 0.5000 0.5000 0.5000
Volume 35.5 Å³ per formula unit, formation energy -0.645 eV/atom

---

Li7Cr7P6O24F3
Space group P1 (No. 1), 94 atoms in the conventional cell
Cell: a = 6.430 Å, b = 13.321 Å, c = 13.418 Å, α = 60.29 °, β = 87.21 °, γ = 89.56 °
Li: neighbours 0 to 6 O at 2.00–2.46 Å, 0 to 3 F at 1.81–1.89 Å
Cr: neighbours 4 to 6 O at 1.98–2.49 Å, 0 to 1 F at 2.01–2.42 Å
P: neighbours 4 O at 1.52–1.57 Å
O: neighbours 1 P at 1.52–1.57 Å, 0 to 2 Li at 2.00–2.46 Å, 1 to 2 Cr at 1.98–2.49 Å
F: neighbours 2 Li at 1.81–1.89 Å, 2 Cr at 2.01–2.42 Å
Volume 498.4 Å³ per formula unit, formation energy -2.498 eV/atom

---

Gd4B3C4
Space group P-1 (No. 2), 11 atoms in the conventional cell
Cell: a = 3.627 Å, b = 3.636 Å, c = 11.976 Å, α = 92.49 °, β = 97.36 °, γ = 90.25 °
Gd ×2 at 0.2316 0.9791 0.3484
Gd ×2 at 0.6334 0.4518 0.1352
B ×1 at 0.0000 0.0000 0.0000
B ×2 at 0.8112 0.4929 0.4520
C ×2 at 0.1276 0.9463 0.1195
C ×2 at 0.7212 0.4752 0.3290
Volume 156.4 Å³ per formula unit, formation energy -0.528 eV/atom

---

CeFe4P12
Space group Im-3 (No. 204), 34 atoms in the conventional cell
Cell: a = 7.768 Å
Ce ×2 at 0.5000 0.5000 0.5000
Fe ×8 at 0.2500 0.7500 0.7500
P ×24 at 0.1478 0.5000 0.6501
Volume 234.3 Å³ per formula unit, formation energy -0.642 eV/atom